Relaxed crystal structures (calculated, ±5 kJ/mol per atom)

RbIr6O12
Space group I4/m (No. 87), 76 atoms in the conventional cell
Cell: a = 10.036 Å, c = 9.415 Å
Rb ×4; neighbours 12 O at 2.86–3.47 Å
Ir ×16; neighbours 6 O at 1.95–2.05 Å
Ir ×8; neighbours 6 O at 1.95–2.04 Å
O ×16; neighbours 3 Ir at 1.95–1.99 Å, 1 Rb at 3.47 Å
O ×8; neighbours 3 Ir at 1.95–1.98 Å
O ×16; neighbours 3 Ir at 2.02–2.04 Å, 1 Rb at 2.86 Å
O ×8; neighbours 3 Ir at 2.03–2.05 Å, 2 Rb at 3.17 Å
Volume 237.0 Å³ per formula unit, formation energy -1636 kJ/mol

Li6V3P8O29
Space group P1 (No. 1), 92 atoms in the conventional cell
Cell: a = 9.626 Å, b = 9.629 Å, c = 13.707 Å, α = 90.14 °, β = 90.45 °, γ = 119.97 °
Li: neighbours 4 O at 1.81–2.27 Å
V: neighbours 6 O at 1.76–2.00 Å
P: neighbours 4 O at 1.46–1.61 Å
O: neighbours 1 to 2 P at 1.46–1.61 Å, 0 to 2 Li at 1.81–2.27 Å, 0 to 1 V at 1.76–2.00 Å
Volume 550.3 Å³ per formula unit, formation energy -11224 kJ/mol

VPdSn
Space group F-43m (No. 216), 12 atoms in the conventional cell
Cell: a = 6.094 Å
V ×4; neighbours 4 Pd at 2.64 Å, 6 Sn at 3.05 Å
Sn ×4; neighbours 4 Pd at 2.64 Å, 6 V at 3.05 Å
Pd ×4; neighbours 4 Sn at 2.64 Å, 4 V at 2.64 Å
Volume 56.6 Å³ per formula unit, formation energy -52 kJ/mol
Same arrangement of atoms: NbOsPb, NbNiIn, LiTiRe, CoTlBi


Relaxed crystal structures (±0.05 eV/atom)

### Ti3SiC2
Space group P6_3/mmc (No. 194), 12 atoms in the conventional cell
Cell: a = 3.060 Å, c = 17.622 Å
Ti ×4 at 0.6667 0.3333 0.3646; neighbours 3 C at 2.09 Å, 3 Si at 2.68 Å, 9 Ti at 2.97–3.06 Å
Ti ×2 at 0.0000 0.0000 0.5000; neighbours 6 C at 2.18 Å, 12 Ti at 2.97–3.06 Å
Si ×2 at 0.0000 0.0000 0.7500; neighbours 6 Ti at 2.68 Å
C ×4 at 0.3333 0.6667 0.4277; neighbours 6 Ti at 2.09–2.18 Å
Volume 71.4 Å³ per formula unit, formation energy −0.873 eV/atom

---

### Ni3H12C10NO6
Space group P-3 (No. 147), 64 atoms in the conventional cell
Cell: a = 10.790 Å, c = 6.913 Å
Ni ×6 at 0.1185 0.9849 0.1719; neighbours 3 C at 1.76–1.90 Å, 4 Ni at 2.37–2.74 Å
H ×6 at 0.1096 0.5522 0.5683; neighbours 1 C at 1.09 Å
H ×6 at 0.2420 0.5670 0.8495; neighbours 1 C at 1.09 Å
H ×6 at 0.8025 0.3496 0.6442; neighbours 1 C at 1.09 Å
H ×6 at 0.7429 0.5544 0.4362; neighbours 1 C at 1.09 Å
C ×2 at 0.3333 0.6667 0.8002; neighbours 3 H at 1.09 Å, 1 N at 1.49 Å
C ×6 at 0.4555 0.8034 0.5127; neighbours 3 H at 1.09 Å, 1 N at 1.49 Å
C ×6 at 0.0236 0.2026 0.7532; neighbours 1 O at 1.18 Å, 2 Ni at 1.89 Å
C ×6 at 0.7340 0.0429 0.8304; neighbours 1 O at 1.15 Å, 1 Ni at 1.76 Å
N ×2 at 0.6667 0.3333 0.4153; neighbours 4 C at 1.49 Å
O ×6 at 0.9340 0.5752 0.8440; neighbours 1 C at 1.15 Å
O ×6 at 0.7242 0.0346 0.3041; neighbours 1 C at 1.18 Å
Volume 348.5 Å³ per formula unit, formation energy −0.387 eV/atom

---

### Ba3LaRu2O9
Space group P6_3/mmc (No. 194), 30 atoms in the conventional cell
Cell: a = 5.913 Å, c = 15.084 Å
Ba ×4 at 0.3333 0.6667 0.8899; neighbours 12 O at 2.78–3.50 Å
Ba ×2 at 0.0000 0.0000 0.7500; neighbours 12 O at 2.95 Å
La ×2 at 0.0000 0.0000 0.0000; neighbours 6 O at 2.33 Å
Ru ×4 at 0.6667 0.3333 0.6662; neighbours 6 O at 1.91–2.04 Å, 1 Ru at 2.53 Å
O ×6 at 0.9796 0.4898 0.7500; neighbours 2 Ru at 2.04 Å, 4 Ba at 2.78–2.96 Å
O ×12 at 0.1776 0.8224 0.0962; neighbours 1 Ru at 1.91 Å, 1 La at 2.33 Å, 4 Ba at 2.95–3.50 Å
Volume 228.3 Å³ per formula unit, formation energy −2.405 eV/atom

---

### V2O5
Space group P1 (No. 1), 105 atoms in the conventional cell
Cell: a = 10.971 Å, b = 12.448 Å, c = 12.861 Å, α = 85.66 °, β = 81.45 °, γ = 87.24 °
V: neighbours 4 to 6 O at 1.57–2.69 Å, 0 to 1 V at 2.66 Å
O: neighbours 1 to 3 V at 1.57–2.69 Å
Volume 115.4 Å³ per formula unit, formation energy −2.200 eV/atom

---

### Mn2FeO4
Space group C2/c (No. 15), 28 atoms in the conventional cell
Cell: a = 8.331 Å, b = 8.346 Å, c = 6.039 Å, β = 132.86 °
Mn ×4 at 0.0000 0.1193 0.7500; neighbours 4 O at 2.02–2.04 Å
Mn ×4 at 0.7500 0.7500 0.5000; neighbours 6 O at 1.92–2.21 Å
Fe ×4 at 0.0000 0.5000 0.0000; neighbours 6 O at 2.00–2.05 Å
O ×8 at 0.0185 0.7384 0.9976; neighbours 3 Mn at 1.92–2.21 Å, 1 Fe at 2.00 Å
O ×8 at 0.7763 0.5164 0.5383; neighbours 2 Mn at 1.96–2.04 Å, 2 Fe at 2.03–2.05 Å
Volume 77.0 Å³ per formula unit, formation energy −1.967 eV/atom

---

### CaMn6O5F7
Space group P1 (No. 1), 19 atoms in the conventional cell
Cell: a = 5.924 Å, b = 6.512 Å, c = 7.124 Å, α = 72.01 °, β = 72.15 °, γ = 87.34 °
Ca ×1 at 0.3338 0.8246 0.6630; neighbours 4 F at 2.21–2.29 Å, 3 O at 2.34–3.12 Å
Mn ×1 at 0.7603 0.5844 0.8504; neighbours 3 F at 2.02–2.07 Å, 2 O at 2.15–2.30 Å
Mn ×1 at 0.3366 0.3321 0.6688; neighbours 3 O at 1.85–1.98 Å, 3 F at 1.94–2.26 Å
Mn ×1 at 0.7780 0.6185 0.3205; neighbours 3 O at 1.78–1.94 Å, 2 F at 2.10–2.29 Å
Mn ×1 at 0.3085 0.3395 0.1587; neighbours 2 O at 2.02–2.05 Å, 4 F at 2.09–2.22 Å
Mn ×1 at 0.9175 0.1067 0.5041; neighbours 2 O at 1.95–2.07 Å, 3 F at 1.99–2.21 Å
Mn ×1 at 0.9564 0.0460 0.9954; neighbours 3 O at 1.85–1.91 Å, 2 F at 2.02–2.13 Å
O ×1 at 0.5912 0.5498 0.6108; neighbours 3 Mn at 1.94–2.30 Å, 1 Ca at 2.34 Å
O ×1 at 0.1919 0.2588 0.9517; neighbours 3 Mn at 1.85–2.02 Å
O ×1 at 0.0952 0.1126 0.7112; neighbours 3 Mn at 1.85–2.07 Å, 1 Ca at 2.34 Å
O ×1 at 0.8608 0.7575 0.0272; neighbours 3 Mn at 1.91–2.15 Å, 1 Ca at 3.12 Å
O ×1 at 0.9728 0.4019 0.3159; neighbours 3 Mn at 1.78–2.05 Å
F ×1 at 0.0820 0.6010 0.6397; neighbours 2 Mn at 2.02–2.26 Å, 1 Ca at 2.21 Å
F ×1 at 0.2575 0.0152 0.3621; neighbours 2 Mn at 2.11–2.13 Å, 1 Ca at 2.29 Å
F ×1 at 0.8215 0.9417 0.3079; neighbours 3 Mn at 2.02–2.21 Å
F ×1 at 0.4530 0.4086 0.3687; neighbours 3 Mn at 1.94–2.29 Å
F ×1 at 0.5774 0.0640 0.6753; neighbours 2 Mn at 1.99–2.20 Å, 1 Ca at 2.21 Å
F ×1 at 0.4119 0.6569 0.9663; neighbours 2 Mn at 2.07–2.09 Å, 1 Ca at 2.28 Å
F ×1 at 0.6791 0.2658 0.0133; neighbours 3 Mn at 2.04–2.22 Å
Volume 248.4 Å³ per formula unit, formation energy −2.568 eV/atom